# Relaxed crystal structure (computed, ±1.2 kcal/mol per atom)

Cr2As
Space group P4/nmm (No. 129), 6 atoms in the conventional cell
Cell: a = 3.574 Å, c = 6.331 Å
Cr ×2; neighbours 5 As at 2.44–2.55 Å, 8 Cr at 2.78–3.27 Å
Cr ×2; neighbours 4 As at 2.51 Å, 8 Cr at 2.53–2.78 Å
As ×2; neighbours 9 Cr at 2.44–2.55 Å
Volume 40.4 Å³ per formula unit, formation energy -9 kcal/mol

# Crystal structures of K2Cr2HAsO10 (±7 meV/atom)

1) P3_1, 245.3 Å³ per formula unit, energy above the lowest 0 meV/atom
   K: 9 O at 2.69–3.51 Å
   Cr: 4 O at 1.61–1.85 Å
   As: 4 O at 1.63–1.71 Å
   H: 1 O at 1.01 Å
   O: 0 to 1 Cr at 1.61–1.85 Å, 1 to 2 K at 2.69–3.51 Å, 0 to 1 As at 1.63–1.71 Å, 0 to 1 H at 1.01 Å
2) P3_2, 245.2 Å³ per formula unit, energy above the lowest 0 meV/atom
   K: 9 O at 2.69–3.51 Å
   Cr: 4 O at 1.61–1.85 Å
   As: 4 O at 1.63–1.71 Å
   H: 1 O at 1.01 Å
   O: 0 to 1 Cr at 1.61–1.85 Å, 1 to 2 K at 2.69–3.51 Å, 0 to 1 As at 1.63–1.71 Å, 0 to 1 H at 1.01 Å

# Relaxed crystal structures (±1.2 kcal/mol per atom)

Cs5GeAs3
Space group Pnma (No. 62), 36 atoms in the conventional cell
Cell: a = 14.460 Å, b = 5.957 Å, c = 15.820 Å
Cs ×4 at 0.1463 0.2500 0.5478
Cs ×4 at 0.7805 0.7500 0.7064
Cs ×4 at 0.0527 0.7500 0.6558
Cs ×4 at 0.0658 0.7500 0.9497
Cs ×4 at 0.6201 0.7500 0.3149
Ge ×4 at 0.7607 0.7500 0.0702
As ×4 at 0.4014 0.2500 0.9111
As ×4 at 0.6331 0.2500 0.6855
As ×4 at 0.8114 0.7500 0.9283
Volume 340.7 Å³ per formula unit, formation energy -112 kcal/mol

CsMgH12AsO10
Space group F-43m (No. 216), 100 atoms in the conventional cell
Cell: a = 10.152 Å
Cs ×4 at 0.0000 0.5000 0.0000
Mg ×4 at 0.2500 0.7500 0.2500
As ×4 at 0.0000 0.5000 0.5000
H ×48 at 0.1940 0.6940 0.5097
O ×24 at 0.7500 0.2500 0.4534
O ×16 at 0.9042 0.4042 0.5958
Volume 261.6 Å³ per formula unit, formation energy -843 kcal/mol

CsMgH6AsO4
Space group P1 (No. 1), 13 atoms in the conventional cell
Cell: a = 4.743 Å, b = 5.935 Å, c = 7.667 Å, α = 68.07 °, β = 87.83 °, γ = 67.87 °
Cs ×1 at 0.0583 0.9538 0.0922
Mg ×1 at 0.3308 0.0862 0.5372
As ×1 at 0.2179 0.5574 0.6880
H ×1 at 0.5063 0.0910 0.2972
H ×1 at 0.5293 0.8645 0.7727
H ×1 at 0.8425 0.3992 0.6543
H ×1 at 0.4998 0.3314 0.3521
H ×1 at 0.8105 0.7011 0.8353
H ×1 at 0.1586 0.3376 0.2619
O ×1 at 0.5793 0.3554 0.7514
O ×1 at 0.0381 0.5731 0.8831
O ×1 at 0.0485 0.3943 0.6048
O ×1 at 0.1301 0.8548 0.5200
Volume 184.1 Å³ per formula unit, formation energy -189 kcal/mol

Cs2H5AsO6
Space group P2_1/c (No. 14), 56 atoms in the conventional cell
Cell: a = 7.690 Å, b = 14.260 Å, c = 8.126 Å, β = 117.89 °
Cs ×4 at 0.7395 0.2680 0.7460
Cs ×4 at 0.2507 0.0806 0.7460
As ×4 at 0.2534 0.1404 0.2604
H ×4 at 0.8519 0.4217 0.5501
H ×4 at 0.6503 0.0804 0.4555
H ×4 at 0.2217 0.2345 0.0125
H ×4 at 0.8236 0.0301 0.6236
H ×4 at 0.6809 0.4725 0.3797
O ×4 at 0.1301 0.2042 0.0537
O ×4 at 0.4258 0.0758 0.2437
O ×4 at 0.3533 0.2184 0.4335
O ×4 at 0.0745 0.0775 0.2683
O ×4 at 0.7881 0.0880 0.5497
O ×4 at 0.7136 0.4157 0.4568
Volume 196.9 Å³ per formula unit, formation energy -495 kcal/mol

CsH2AsO4
Space group Fdd2 (No. 43), 64 atoms in the conventional cell
Cell: a = 11.104 Å, b = 11.556 Å, c = 7.798 Å
Cs ×8 at 0.7500 0.7500 0.9886
As ×8 at 0.7500 0.7500 0.5089
H ×16 at 0.4284 0.7875 0.8722
O ×16 at 0.1314 0.7787 0.8720
O ×16 at 0.2794 0.8684 0.1197
Volume 125.1 Å³ per formula unit, formation energy -290 kcal/mol

CsScH2As2O8
Space group P2_1/c (No. 14), 56 atoms in the conventional cell
Cell: a = 5.527 Å, b = 9.289 Å, c = 14.984 Å, β = 95.93 °
Cs ×4 at 0.2325 0.9976 0.3937
Sc ×4 at 0.7559 0.0359 0.1534
As ×4 at 0.2145 0.8487 0.0594
As ×4 at 0.7193 0.7512 0.3114
H ×4 at 0.3258 0.6896 0.1720
H ×4 at 0.7560 0.7083 0.4627
O ×4 at 0.9251 0.8848 0.0756
O ×4 at 0.4105 0.9683 0.1057
O ×4 at 0.2412 0.8183 0.9518
O ×4 at 0.2814 0.6809 0.1063
O ×4 at 0.9237 0.6302 0.2878
O ×4 at 0.4335 0.6984 0.2802
O ×4 at 0.7719 0.9109 0.2681
O ×4 at 0.7419 0.7942 0.4250
Volume 191.3 Å³ per formula unit, formation energy -661 kcal/mol

Cs2H3AsSeO8
Space group P1 (No. 1), 30 atoms in the conventional cell
Cell: a = 7.868 Å, b = 8.002 Å, c = 8.021 Å, α = 87.96 °, β = 88.76 °, γ = 78.84 °
Cs ×1 at 0.1168 0.7708 0.8317
Cs ×1 at 0.6087 0.2738 0.6605
Cs ×1 at 0.8773 0.2301 0.1679
Cs ×1 at 0.3851 0.7236 0.3417
As ×1 at 0.6101 0.7448 0.8279
As ×1 at 0.4001 0.2567 0.1669
H ×1 at 0.5009 0.9765 0.9924
H ×1 at 0.9998 0.4705 0.5042
H ×1 at 0.7692 0.6204 0.0520
H ×1 at 0.2737 0.1222 0.3771
H ×1 at 0.2328 0.3925 0.9585
H ×1 at 0.7289 0.8824 0.6109
Se ×1 at 0.1184 0.2434 0.6749
Se ×1 at 0.8849 0.7568 0.3315
O ×1 at 0.5018 0.6542 0.6998
O ×1 at 0.9924 0.1668 0.8057
O ×1 at 0.4976 0.3429 0.3094
O ×1 at 0.0001 0.8403 0.1931
O ×1 at 0.7626 0.5966 0.9300
O ×1 at 0.2561 0.0933 0.5865
O ×1 at 0.2434 0.4158 0.0773
O ×1 at 0.7419 0.9075 0.4189
O ×1 at 0.4827 0.8530 0.9783
O ×1 at 0.9875 0.3443 0.5192
O ×1 at 0.5195 0.1552 0.0153
O ×1 at 0.0114 0.6542 0.4791
O ×1 at 0.7232 0.8870 0.7373
O ×1 at 0.2123 0.3873 0.7501
O ×1 at 0.2785 0.1160 0.2544
O ×1 at 0.7823 0.6212 0.2476
Volume 247.5 Å³ per formula unit, formation energy -502 kcal/mol

Cs4H5AsSe3O16
Space group P2_1 (No. 4), 58 atoms in the conventional cell
Cell: a = 5.850 Å, b = 13.753 Å, c = 11.829 Å, β = 96.10 °
Cs ×2 at 0.7949 0.1695 0.5941
Cs ×2 at 0.7064 0.4479 0.4161
Cs ×2 at 0.7776 0.4241 0.8648
Cs ×2 at 0.2852 0.6860 0.8632
As ×2 at 0.2539 0.4388 0.1439
H ×2 at 0.3684 0.2720 0.6818
H ×2 at 0.1261 0.3468 0.3261
H ×2 at 0.1162 0.5888 0.0874
H ×2 at 0.6024 0.4911 0.1090
H ×2 at 0.2275 0.3114 0.0224
Se ×2 at 0.2470 0.1788 0.8685
Se ×2 at 0.2250 0.4243 0.6490
Se ×2 at 0.2710 0.1947 0.3588
O ×2 at 0.3666 0.2777 0.9254
O ×2 at 0.3342 0.0857 0.9482
O ×2 at 0.3170 0.1650 0.7392
O ×2 at 0.9659 0.1878 0.8664
O ×2 at 0.9766 0.3712 0.6420
O ×2 at 0.2865 0.4816 0.7676
O ×2 at 0.2648 0.4863 0.5372
O ×2 at 0.4276 0.3321 0.6472
O ×2 at 0.5139 0.2507 0.3548
O ×2 at 0.2032 0.1280 0.2478
O ×2 at 0.2473 0.1408 0.4781
O ×2 at 0.0628 0.2852 0.3553
O ×2 at 0.1819 0.4544 0.2724
O ×2 at 0.1640 0.5274 0.0491
O ×2 at 0.5438 0.4273 0.1380
O ×2 at 0.1388 0.3340 0.0867
Volume 473.2 Å³ per formula unit, formation energy -926 kcal/mol

# Relaxed crystal structures (±0.03 eV per atom)

### CsCu2AsS3
Space group Pbca (No. 61), 56 atoms in the conventional cell
Cell: a = 9.440 Å, b = 10.380 Å, c = 13.221 Å
Cs ×8 at 0.8180 0.6045 0.9407; neighbours 10 S at 3.44–4.13 Å
Cu ×8 at 0.5738 0.1063 0.6338; neighbours 3 S at 2.25–2.28 Å
Cu ×8 at 0.3817 0.9401 0.7724; neighbours 3 S at 2.26–2.42 Å, 1 As at 2.45 Å
As ×8 at 0.6615 0.8169 0.7127; neighbours 3 S at 2.24–2.26 Å, 1 Cu at 2.45 Å
S ×8 at 0.3139 0.1203 0.8547; neighbours 1 As at 2.24 Å, 2 Cu at 2.26–2.28 Å, 4 Cs at 3.57–4.13 Å
S ×8 at 0.5436 0.7961 0.8588; neighbours 1 As at 2.24 Å, 2 Cu at 2.26–2.42 Å, 3 Cs at 3.44–3.62 Å
S ×8 at 0.4887 0.9049 0.6165; neighbours 2 Cu at 2.25–2.32 Å, 1 As at 2.26 Å, 3 Cs at 3.59–3.88 Å
Volume 161.9 Å³ per formula unit, formation energy -4.42 eV per formula unit

### Mg2La3NbO9
Space group P-1 (No. 2), 30 atoms in the conventional cell
Cell: a = 5.588 Å, b = 7.944 Å, c = 9.667 Å, α = 113.73 °, β = 106.72 °, γ = 90.48 °
La ×2 at 0.5045 0.7247 0.0017; neighbours 12 O at 2.42–3.21 Å
La ×2 at 0.8485 0.0954 0.6821; neighbours 11 O at 2.29–3.27 Å
La ×2 at 0.1626 0.4141 0.3060; neighbours 12 O at 2.38–3.32 Å
Mg ×1 at 0.0000 0.0000 0.0000; neighbours 6 O at 1.99–2.11 Å
Mg ×2 at 0.3278 0.3316 0.6608; neighbours 6 O at 2.02–2.08 Å
Mg ×1 at 0.0000 0.5000 0.0000; neighbours 6 O at 2.03–2.07 Å
Nb ×2 at 0.3383 0.8337 0.6654; neighbours 6 O at 1.97 Å
O ×2 at 0.9275 0.7411 0.9748; neighbours 2 Mg at 1.99–2.06 Å, 4 La at 2.38–3.17 Å
O ×2 at 0.2711 0.0581 0.6270; neighbours 1 Nb at 1.98 Å, 1 Mg at 2.07 Å, 4 La at 2.56–3.13 Å
O ×2 at 0.6068 0.3924 0.2993; neighbours 1 Nb at 1.97 Å, 1 Mg at 2.08 Å, 4 La at 2.51–3.32 Å
O ×2 at 0.2244 0.4335 0.8594; neighbours 2 Mg at 2.02 Å, 4 La at 2.42–2.95 Å
O ×2 at 0.5792 0.7664 0.5445; neighbours 1 Nb at 1.97 Å, 1 Mg at 2.04 Å, 4 La at 2.59–3.27 Å
O ×2 at 0.8895 0.1050 0.2035; neighbours 1 Nb at 1.98 Å, 1 Mg at 2.08 Å, 4 La at 2.53–3.21 Å
O ×2 at 0.3096 0.6373 0.2004; neighbours 2 Mg at 2.03–2.07 Å, 4 La at 2.29–3.14 Å
O ×2 at 0.6303 0.9829 0.8537; neighbours 1 Nb at 1.98 Å, 1 Mg at 2.11 Å, 4 La at 2.44–3.29 Å
O ×2 at 0.9493 0.3028 0.5303; neighbours 1 Nb at 1.98 Å, 1 Mg at 2.08 Å, 3 La at 2.38–3.15 Å
Volume 186.2 Å³ per formula unit, formation energy -51.85 eV per formula unit

### Li7Eu3Mo8O32
Space group P1 (No. 1), 50 atoms in the conventional cell
Cell: a = 6.782 Å, b = 9.869 Å, c = 10.629 Å, α = 66.28 °, β = 82.88 °, γ = 74.60 °
Li ×1 at 0.2404 0.3919 0.1351; neighbours 5 O at 1.94–2.20 Å
Li ×1 at 0.7429 0.8950 0.1307; neighbours 5 O at 1.95–2.14 Å
Li ×1 at 0.2563 0.1071 0.8636; neighbours 5 O at 1.92–2.15 Å
Li ×1 at 0.7558 0.6133 0.8617; neighbours 5 O at 1.98–2.19 Å
Li ×1 at 0.2467 0.7488 0.9991; neighbours 4 O at 1.95–2.02 Å
Li ×1 at 0.7543 0.2525 1.0000; neighbours 4 O at 1.94–2.03 Å
Li ×1 at 0.0149 0.7707 0.6139; neighbours 4 O at 2.03–2.18 Å
Eu ×1 at 0.4742 0.2947 0.5619; neighbours 8 O at 2.36–2.46 Å
Eu ×1 at 0.5184 0.7092 0.4412; neighbours 8 O at 2.35–2.46 Å
Eu ×1 at 0.0256 0.2011 0.4388; neighbours 8 O at 2.36–2.45 Å
Mo ×1 at 0.0950 0.6104 0.3148; neighbours 5 O at 1.75–2.59 Å
Mo ×1 at 0.5957 0.1092 0.3151; neighbours 5 O at 1.75–2.64 Å
Mo ×1 at 0.3942 0.8906 0.6880; neighbours 5 O at 1.76–2.52 Å
Mo ×1 at 0.9043 0.3930 0.6839; neighbours 5 O at 1.73–2.58 Å
Mo ×1 at 0.3701 0.4789 0.8031; neighbours 4 O at 1.72–1.81 Å
Mo ×1 at 0.8695 0.9741 0.7980; neighbours 5 O at 1.72–2.72 Å
Mo ×1 at 0.1342 0.0214 0.1935; neighbours 4 O at 1.72–1.80 Å
Mo ×1 at 0.6299 0.5245 0.1973; neighbours 4 O at 1.72–1.84 Å
O ×1 at 0.7061 0.9876 0.9320; neighbours 1 Mo at 1.72 Å, 1 Li at 1.95 Å
O ×1 at 0.2049 0.4880 0.9379; neighbours 1 Mo at 1.72 Å, 1 Li at 1.94 Å
O ×1 at 0.7950 0.5144 0.0631; neighbours 1 Mo at 1.72 Å, 1 Li at 1.98 Å
O ×1 at 0.2993 0.0135 0.0581; neighbours 1 Mo at 1.72 Å, 1 Li at 1.92 Å
O ×1 at 0.3365 0.5482 0.4074; neighbours 1 Mo at 1.85 Å, 2 Eu at 2.38–2.41 Å
O ×1 at 0.8303 0.0581 0.3974; neighbours 1 Mo at 1.76 Å, 1 Eu at 2.36 Å
O ×1 at 0.1553 0.9510 0.5993; neighbours 2 Mo at 1.81–2.72 Å, 1 Li at 2.18 Å, 1 Eu at 2.37 Å
O ×1 at 0.6619 0.4527 0.5947; neighbours 1 Mo at 1.84 Å, 2 Eu at 2.40 Å
O ×1 at 0.1491 0.1839 0.2262; neighbours 1 Mo at 1.80 Å, 1 Li at 2.11 Å, 1 Eu at 2.37 Å
O ×1 at 0.6378 0.6903 0.2228; neighbours 1 Mo at 1.78 Å, 1 Li at 2.13 Å, 1 Eu at 2.43 Å
O ×1 at 0.3556 0.3154 0.7734; neighbours 1 Mo at 1.79 Å, 1 Li at 2.14 Å, 1 Eu at 2.36 Å
O ×1 at 0.8548 0.8094 0.7768; neighbours 1 Mo at 1.76 Å, 2 Li at 2.04 Å
O ×1 at 0.3978 0.1689 0.4265; neighbours 1 Mo at 1.82 Å, 2 Eu at 2.42–2.45 Å
O ×1 at 0.8939 0.6558 0.4220; neighbours 1 Mo at 1.75 Å, 1 Eu at 2.46 Å
O ×1 at 0.1005 0.3319 0.5727; neighbours 1 Mo at 1.81 Å, 2 Eu at 2.44–2.46 Å
O ×1 at 0.5804 0.8413 0.5724; neighbours 1 Mo at 1.76 Å, 1 Eu at 2.39 Å
O ×1 at 0.3088 0.6478 0.6479; neighbours 1 Mo at 1.81 Å, 1 Li at 2.03 Å, 1 Eu at 2.41 Å
O ×1 at 0.8041 0.1492 0.6401; neighbours 1 Mo at 1.86 Å, 2 Eu at 2.36–2.41 Å
O ×1 at 0.1984 0.8503 0.3444; neighbours 1 Mo at 1.79 Å, 1 Eu at 2.35 Å
O ×1 at 0.6947 0.3570 0.3583; neighbours 1 Mo at 1.84 Å, 2 Eu at 2.39–2.43 Å
O ×1 at 0.0599 0.4512 0.2896; neighbours 1 Mo at 1.77 Å, 1 Li at 2.11 Å, 1 Eu at 2.39 Å
O ×1 at 0.5564 0.9530 0.2874; neighbours 1 Mo at 1.77 Å, 1 Li at 2.14 Å, 1 Eu at 2.36 Å
O ×1 at 0.4410 0.0481 0.7110; neighbours 1 Mo at 1.78 Å, 1 Li at 2.10 Å, 1 Eu at 2.36 Å
O ×1 at 0.9494 0.5468 0.7056; neighbours 1 Mo at 1.73 Å, 2 Li at 2.17–2.19 Å
O ×1 at 0.1183 0.9420 0.8562; neighbours 2 Mo at 1.77–2.52 Å, 2 Li at 1.95–2.11 Å
O ×1 at 0.6222 0.4434 0.8567; neighbours 2 Mo at 1.77–2.58 Å, 2 Li at 1.95–2.13 Å
O ×1 at 0.3808 0.5568 0.1428; neighbours 2 Mo at 1.76–2.59 Å, 2 Li at 1.96–2.12 Å
O ×1 at 0.8839 0.0571 0.1376; neighbours 2 Mo at 1.77–2.64 Å, 2 Li at 1.94–2.10 Å
O ×1 at 0.0529 0.7645 0.1563; neighbours 1 Mo at 1.75 Å, 2 Li at 2.02–2.14 Å
O ×1 at 0.5636 0.2677 0.1594; neighbours 1 Mo at 1.75 Å, 2 Li at 2.03–2.20 Å
O ×1 at 0.4403 0.7314 0.8440; neighbours 1 Mo at 1.76 Å, 2 Li at 2.01–2.14 Å
O ×1 at 0.9439 0.2367 0.8405; neighbours 1 Mo at 1.75 Å, 2 Li at 2.03–2.15 Å
Volume 627.9 Å³ per formula unit, formation energy -119.69 eV per formula unit

# Relaxed crystal structures (±3 kJ/mol per atom)

Cs4MnAs2S8
Space group P-1 (No. 2), 30 atoms in the conventional cell
Cell: a = 9.288 Å, b = 9.374 Å, c = 11.261 Å, α = 105.22 °, β = 103.30 °, γ = 92.44 °
Cs ×2 at 0.9256 0.5216 0.2492
Cs ×2 at 0.7588 0.9751 0.4532
Cs ×2 at 0.5989 0.7396 0.0120
Cs ×2 at 0.6179 0.6842 0.6211
Mn ×2 at 0.8500 0.1346 0.9268
As ×2 at 0.9530 0.1112 0.2255
As ×2 at 0.3617 0.6918 0.2561
S ×2 at 0.9774 0.8836 0.2276
S ×2 at 0.6031 0.0772 0.7484
S ×2 at 0.2789 0.6721 0.4134
S ×2 at 0.8031 0.4071 0.9220
S ×2 at 0.0076 0.2567 0.4134
S ×2 at 0.0973 0.1641 0.1115
S ×2 at 0.7339 0.1311 0.1162
S ×2 at 0.5658 0.5887 0.2639
Volume 457.6 Å³ per formula unit, formation energy -1439 kJ/mol

---

Cs7Mo8AsO30
Space group Ibca (No. 73), 368 atoms in the conventional cell
Cell: a = 12.053 Å, b = 22.787 Å, c = 24.267 Å
Cs ×8 at 0.5000 0.7500 0.8755
Cs ×8 at 0.7500 0.5050 0.0000
Cs ×8 at 0.7500 0.7380 0.0000
Cs ×8 at 0.7405 0.5000 0.7500
Cs ×8 at 0.2500 0.2500 0.2500
Cs ×16 at 0.4941 0.5344 0.8752
Mo ×16 at 0.0075 0.6300 0.7823
Mo ×16 at 0.1872 0.6297 0.8729
Mo ×16 at 0.0012 0.6301 0.9666
Mo ×16 at 0.8197 0.6287 0.8770
As ×8 at 0.0000 0.7500 0.8741
O ×16 at 0.0822 0.7072 0.8345
O ×16 at 0.9216 0.7059 0.9144
O ×16 at 0.8705 0.6603 0.8089
O ×16 at 0.1590 0.6114 0.7971
O ×16 at 0.9666 0.5628 0.7570
O ×16 at 0.0222 0.6731 0.7250
O ×16 at 0.0052 0.6046 0.8752
O ×16 at 0.3034 0.6721 0.8643
O ×16 at 0.2375 0.5626 0.8938
O ×16 at 0.1376 0.6625 0.9410
O ×16 at 0.0416 0.5627 0.9919
O ×16 at 0.9862 0.6731 0.0240
O ×16 at 0.8489 0.6113 0.9526
O ×16 at 0.7022 0.6703 0.8837
O ×16 at 0.7720 0.5604 0.8573
Volume 833.1 Å³ per formula unit, formation energy -9456 kJ/mol

# CsRb2AsX6 in Fm-3m (No. 225): X = Cl, Br and I (±0.03 eV/atom)

compound    a (Å)   volume per formula unit (Å³)  X–As distance (Å)  formation energy (eV/atom)
CsRb2AsCl6  11.217  352.9                         2.47               -1.587
CsRb2AsBr6  11.755  406.1                         2.61               -1.291
CsRb2AsI6   12.573  496.9                         2.82               -0.979